## Relaxed crystal structures (computed, ±1.2 kcal/mol per atom)

Y3Cl2O6
Space group P2_1/m (No. 11), 22 atoms in the conventional cell
Cell: a = 6.412 Å, b = 4.044 Å, c = 14.263 Å, β = 90.45 °
Y ×2 at 0.4153 0.2500 0.0933
Y ×2 at 0.4071 0.2500 0.4037
Y ×2 at 0.7791 0.7500 0.2444
Cl ×2 at 0.9898 0.2500 0.1392
Cl ×2 at 0.9849 0.2500 0.3747
O ×2 at 0.3848 0.2500 0.2509
O ×2 at 0.3363 0.7500 0.0225
O ×2 at 0.3713 0.7500 0.4606
O ×2 at 0.5812 0.7500 0.1311
O ×2 at 0.5815 0.7500 0.4116
O ×2 at 0.6136 0.2500 0.2718
Volume 184.9 Å³ per formula unit, formation energy -641 kcal/mol

LiCu3O3
Space group Pm-3m (No. 221), 7 atoms in the conventional cell
Cell: a = 4.005 Å
Li ×1 at 0.0000 0.0000 0.0000
Cu ×3 at 0.5000 0.0000 0.5000
O ×3 at 0.0000 0.5000 0.0000
Volume 64.2 Å³ per formula unit, formation energy -155 kcal/mol

YClO2
Space group Pnma (No. 62), 16 atoms in the conventional cell
Cell: a = 11.834 Å, b = 3.560 Å, c = 6.071 Å
Y ×4 at 0.5868 0.2500 0.7532
Cl ×4 at 0.7571 0.2500 0.1029
O ×4 at 0.5270 0.2500 0.3949
O ×4 at 0.9365 0.2500 0.5150
Volume 63.9 Å³ per formula unit, formation energy -183 kcal/mol

Mn2OF3
Space group Cmcm (No. 63), 48 atoms in the conventional cell
Cell: a = 6.121 Å, b = 13.504 Å, c = 6.891 Å
Mn ×8 at 0.7506 0.6257 0.7500
Mn ×4 at 0.5000 0.8741 0.7500
Mn ×4 at 0.5000 0.6197 0.2500
O ×4 at 0.5000 0.5417 0.7500
O ×4 at 0.0000 0.7097 0.7500
F ×4 at 0.0000 0.5235 0.7500
F ×16 at 0.7507 0.6247 0.0435
F ×4 at 0.5000 0.7261 0.7500
Volume 71.2 Å³ per formula unit, formation energy -359 kcal/mol

UO11
Space group P1 (No. 1), 12 atoms in the conventional cell
Cell: a = 3.467 Å, b = 7.676 Å, c = 7.920 Å, α = 77.58 °, β = 80.50 °, γ = 81.70 °
U ×1 at 0.9160 0.0752 0.1828
O ×1 at 0.3880 0.0217 0.0429
O ×1 at 0.4410 0.1265 0.3229
O ×1 at 0.3822 0.7048 0.6928
O ×1 at 0.2251 0.7151 0.8387
O ×1 at 0.9527 0.3815 0.1021
O ×1 at 0.8011 0.3371 0.9789
O ×1 at 0.7637 0.2603 0.6253
O ×1 at 0.2829 0.6509 0.2515
O ×1 at 0.9281 0.8097 0.3143
O ×1 at 0.8990 0.1101 0.6855
O ×1 at 0.3181 0.5240 0.3691
Volume 201.7 Å³ per formula unit, formation energy -239 kcal/mol

Sm2Fe17N
Space group C2/m (No. 12), 40 atoms in the conventional cell
Cell: a = 9.674 Å, b = 8.650 Å, c = 6.432 Å, β = 99.15 °
Sm ×4 at 0.1578 0.5000 0.8407
Fe ×4 at 0.0000 0.7183 0.5000
Fe ×8 at 0.3545 0.6438 0.2088
Fe ×2 at 0.0000 0.0000 0.0000
Fe ×4 at 0.7500 0.7500 0.5000
Fe ×4 at 0.8430 0.5000 0.6505
Fe ×8 at 0.0970 0.7542 0.1538
Fe ×4 at 0.4041 0.5000 0.5965
N ×2 at 0.0000 0.5000 0.5000
Volume 265.7 Å³ per formula unit, formation energy -27 kcal/mol

KEuCu2Te4
Space group P4mm (No. 99), 8 atoms in the conventional cell
Cell: a = 4.384 Å, c = 11.190 Å
K ×1 at 0.0000 0.0000 0.5069
Eu ×1 at 0.5000 0.5000 0.9979
Cu ×2 at 0.5000 0.0000 0.2391
Te ×1 at 0.5000 0.5000 0.3686
Te ×2 at 0.5000 0.0000 0.7665
Te ×1 at 0.0000 0.0000 0.0927
Volume 215.1 Å³ per formula unit, formation energy -155 kcal/mol

K3CrC3N3O4
Space group P2/c (No. 13), 56 atoms in the conventional cell
Cell: a = 11.879 Å, b = 7.583 Å, c = 11.431 Å, β = 110.75 °
K ×4 at 0.3204 0.1395 0.3817
K ×4 at 0.1280 0.3559 0.6724
K ×2 at 0.5000 0.5864 0.2500
K ×2 at 0.0000 0.8770 0.7500
Cr ×4 at 0.7805 0.2359 0.4695
C ×4 at 0.7143 0.9935 0.3832
C ×4 at 0.8366 0.5192 0.0522
C ×4 at 0.6222 0.2702 0.5018
N ×4 at 0.5354 0.7147 0.0263
N ×4 at 0.3228 0.8597 0.1658
N ×4 at 0.1304 0.6202 0.9070
O ×4 at 0.7105 0.6454 0.8126
O ×4 at 0.8403 0.1297 0.6309
O ×4 at 0.9282 0.8649 0.0696
O ×4 at 0.8325 0.7058 0.8368
Volume 240.7 Å³ per formula unit, formation energy -217 kcal/mol